# Crystal structures of Sr3MgO4 (computed, ±7 meV/atom)

1) Pmmm, 121.7 Å³ per formula unit, energy above the lowest 16 meV/atom; a = 3.461 Å, b = 5.007 Å, c = 7.023 Å
   Sr (0.500, 0.500, 0.739): 6 O at 2.41–2.52 Å
   Sr (0.000, 0.000, 0.000): 6 O at 2.50–2.63 Å
   Mg (0.000, 0.000, 0.500): 6 O at 2.31–2.50 Å
   O (0.000, 0.500, 0.000): 6 Sr at 2.50–2.52 Å
   O (0.500, 0.000, 0.281): 2 Mg at 2.31 Å, 4 Sr at 2.51–2.63 Å
   O (0.000, 0.500, 0.500): 4 Sr at 2.41 Å, 2 Mg at 2.50 Å

2) Cmm2, 124.1 Å³ per formula unit, energy above the lowest 0 meV/atom; a = 7.072 Å, b = 9.660 Å, c = 3.634 Å
   Sr (0.250, 0.250, 0.486): 6 O at 2.44–2.55 Å
   Sr (0.000, 0.000, 0.036): 6 O at 2.44–2.67 Å
   Mg (0.500, 0.000, 0.870): 4 O at 2.07–2.21 Å
   O (0.250, 0.000, 0.575): 1 Mg at 2.07 Å, 4 Sr at 2.44–2.64 Å
   O (0.000, 0.276, 0.986): 1 Mg at 2.21 Å, 5 Sr at 2.55–2.67 Å


# Crystal structures of Sr3MgV2O7 (±8 kJ/mol)

a) Pmm2, 170.3 Å³ per formula unit, relative energy 117.0 kJ/mol
   Sr: 8 to 12 O at 2.58–2.98 Å
   Mg: 4 O at 1.96 Å
   V: 5 O at 1.89–2.07 Å
   O: 0 to 2 V at 1.89–2.07 Å, 4 Sr at 2.58–2.98 Å, 0 to 2 Mg at 1.96 Å
b) Pmm2, 172.3 Å³ per formula unit, relative energy 0.0 kJ/mol
   Sr: 8 to 9 O at 2.28–3.28 Å
   Mg: 5 O at 1.90–2.11 Å
   V: 5 to 6 O at 1.87–2.19 Å
   O: 1 to 2 V at 1.87–2.19 Å, 0 to 2 Mg at 1.90–2.11 Å, 2 to 5 Sr at 2.28–3.28 Å
c) P1, 196.7 Å³ per formula unit, relative energy 180.8 kJ/mol
   Sr: 6 to 8 O at 2.40–3.37 Å
   Mg: 5 O at 1.97–2.11 Å
   V: 4 to 5 O at 1.80–2.27 Å
   O: 1 to 2 V at 1.80–2.27 Å, 2 to 3 Sr at 2.40–3.37 Å, 0 to 2 Mg at 1.97–2.11 Å


# Crystal structures of Sr3MgV2O8 (±2 kcal/mol)

A) C2, 181.9 Å³ per formula unit, relative energy 0.0 kcal/mol; a = 9.642 Å, b = 5.523 Å, c = 6.832 Å, β = 90.6 °
   Sr: 10 O at 2.42–3.04 Å
   Mg: 6 O at 2.02–2.17 Å
   V: 5 O at 1.78–2.45 Å
   O: 1 to 2 V at 1.78–2.45 Å, 0 to 1 Mg at 2.02–2.17 Å, 3 to 4 Sr at 2.42–3.04 Å
B) Cm, 205.5 Å³ per formula unit, relative energy 45.0 kcal/mol; a = 11.987 Å, b = 5.727 Å, c = 8.319 Å, β = 134.0 °
   Sr: 7 to 8 O at 2.34–3.23 Å
   Mg: 4 O at 1.91–2.02 Å
   V: 4 to 5 O at 1.72–2.11 Å
   O: 1 to 2 V at 1.72–2.11 Å, 0 to 1 Mg at 1.91–2.02 Å, 2 to 3 Sr at 2.34–3.23 Å


# Crystal structures of Sr3MnFeO7 (±7 meV/atom)

1) Aea2, 144.9 Å³ per formula unit, energy above the lowest 0 meV/atom
   Sr: 9 to 12 O at 2.49–2.70 Å
   Mn: 6 O at 1.89–1.95 Å
   Fe: 6 O at 1.87–1.94 Å
   O: 0 to 2 Fe at 1.87–1.94 Å, 4 to 5 Sr at 2.49–2.70 Å, 0 to 2 Mn at 1.89–1.95 Å
2) I4mm, 144.8 Å³ per formula unit, energy above the lowest 0 meV/atom
   Sr: 9 to 12 O at 2.49–2.70 Å
   Mn: 6 O at 1.89–1.95 Å
   Fe: 6 O at 1.90–1.92 Å
   O: 0 to 2 Fe at 1.90–1.92 Å, 4 to 5 Sr at 2.49–2.70 Å, 0 to 2 Mn at 1.89–1.95 Å


# Crystal structures of Sr3MoN4

A) C2/c, 148.6 Å³ per formula unit, energy above the lowest 0 meV/atom; a = 17.778 Å, b = 10.271 Å, c = 9.859 Å, β = 98.0 °
   Sr: 5 to 7 N at 2.47–3.26 Å
   Mo: 4 N at 1.85–1.88 Å
   N: 1 Mo at 1.85–1.88 Å, 3 to 5 Sr at 2.47–3.26 Å

B) Pbca, 145.7 Å³ per formula unit, energy above the lowest 0 meV/atom; a = 9.685 Å, b = 11.489 Å, c = 10.477 Å
   Sr: 6 N at 2.50–3.41 Å
   Mo: 4 N at 1.86–1.87 Å
   N: 1 Mo at 1.86–1.87 Å, 4 to 5 Sr at 2.50–3.41 Å


# Crystal structures of Sr3Nb

1) I4/mmm, 157.9 Å³ per formula unit, energy above the lowest 0 meV/atom; a = 5.521 Å, c = 10.364 Å
   Sr (0.000, 0.500, 0.250): 4 Nb at 3.79 Å, 8 Sr at 3.79–3.90 Å
   Sr (0.000, 0.000, 0.500): 8 Sr at 3.79 Å, 4 Nb at 3.90 Å
   Nb (0.000, 0.000, 0.000): 12 Sr at 3.79–3.90 Å
2) Fm-3m, 155.4 Å³ per formula unit, energy above the lowest 0 meV/atom; a = 8.534 Å
   Sr (0.750, 0.750, 0.750): 4 Nb at 3.70 Å, 10 Sr at 3.70–4.27 Å
   Sr (0.000, 0.000, 0.000): 8 Sr at 3.70 Å, 6 Nb at 4.27 Å
   Nb (0.000, 0.500, 0.000): 14 Sr at 3.70–4.27 Å